## Relaxed crystal structure (calculated, from a machine-learned potential, ±0.7 kcal/mol per atom)

Ca2YMnO5
Space group Cc (No. 9), 36 atoms in the conventional cell
Cell: a = 18.611 Å, b = 5.066 Å, c = 5.056 Å, β = 105.56 °
Ca ×4 at 0.1470 0.7467 0.8788
Ca ×4 at 0.8531 0.7477 0.5939
Y ×4 at 0.0001 0.2394 0.7515
Mn ×4 at 0.2501 0.7499 0.4843
O ×4 at 0.0001 0.2307 0.2261
O ×4 at 0.1194 0.7383 0.3512
O ×4 at 0.8808 0.2614 0.6105
O ×4 at 0.7526 0.9438 0.2929
O ×4 at 0.2475 0.9442 0.1758
Volume 114.8 Å³ per formula unit, formation energy -633 kcal/mol